Crystal structures (computed, ±0.7 kcal/mol per atom)

### BaCaEuSbO6
Space group P2/c (No. 13), 40 atoms in the conventional cell
Cell: a = 8.233 Å, b = 8.228 Å, c = 11.683 Å, β = 134.69 °
Ba ×2; neighbours 12 O at 2.61–3.56 Å
Ba ×2; neighbours 10 O at 2.64–3.11 Å
Ca ×2; neighbours 6 O at 2.24–2.34 Å
Ca ×2; neighbours 6 O at 2.28–2.30 Å
Eu ×2; neighbours 8 O at 2.32–3.00 Å
Eu ×2; neighbours 8 O at 2.30–3.20 Å
Sb ×2; neighbours 6 O at 1.98–2.01 Å
Sb ×2; neighbours 6 O at 1.96–2.04 Å
O ×4; neighbours 1 Sb at 1.98 Å, 1 Ca at 2.29 Å, 1 Eu at 2.55 Å, 2 Ba at 2.61–3.11 Å
O ×4; neighbours 1 Sb at 2.04 Å, 1 Ca at 2.33 Å, 2 Eu at 2.41–2.53 Å, 1 Ba at 2.96 Å
O ×4; neighbours 1 Sb at 2.01 Å, 1 Eu at 2.32 Å, 1 Ca at 2.34 Å, 2 Ba at 2.99–3.05 Å
O ×4; neighbours 1 Sb at 1.98 Å, 1 Ca at 2.30 Å, 1 Eu at 2.37 Å, 2 Ba at 2.93–3.04 Å
O ×4; neighbours 1 Sb at 1.99 Å, 1 Ca at 2.28 Å, 1 Eu at 2.30 Å, 2 Ba at 2.65–3.56 Å
O ×4; neighbours 1 Sb at 1.96 Å, 1 Ca at 2.24 Å, 2 Ba at 2.64–2.73 Å, 2 Eu at 3.00–3.20 Å
Volume 140.7 Å³ per formula unit, formation energy -661 kcal/mol

---

### NaSr2LaTi4O12
Space group I4/mmm (No. 139), 40 atoms in the conventional cell
Cell: a = 5.480 Å, c = 15.489 Å
Na ×2; neighbours 12 O at 2.74–2.76 Å
Sr ×4; neighbours 12 O at 2.74–2.76 Å
La ×2; neighbours 12 O at 2.69–2.74 Å
Ti ×8; neighbours 6 O at 1.92–1.95 Å
O ×4; neighbours 2 Ti at 1.95 Å, 4 Sr at 2.74 Å
O ×4; neighbours 2 Ti at 1.92 Å, 2 Na at 2.74 Å, 2 La at 2.74 Å
O ×16; neighbours 2 Ti at 1.94 Å, 1 La at 2.69 Å, 2 Sr at 2.74–2.76 Å, 1 Na at 2.76 Å
Volume 232.5 Å³ per formula unit, formation energy -1563 kcal/mol

---

### Li4Fe3TiO8
Space group P1 (No. 1), 16 atoms in the conventional cell
Cell: a = 4.952 Å, b = 5.581 Å, c = 6.408 Å, α = 90.69 °, β = 90.08 °, γ = 90.22 °
Li ×1; neighbours 4 O at 1.92–1.99 Å
Li ×1; neighbours 4 O at 1.96–2.03 Å
Li ×1; neighbours 4 O at 1.90–1.99 Å
Li ×1; neighbours 4 O at 1.95–2.03 Å
Ti ×1; neighbours 4 O at 1.80–1.86 Å
Fe ×1; neighbours 4 O at 1.91–2.07 Å
Fe ×1; neighbours 4 O at 1.86–1.91 Å
Fe ×1; neighbours 4 O at 1.84–1.90 Å
O ×1; neighbours 1 Ti at 1.80 Å, 2 Li at 1.98–2.02 Å, 1 Fe at 2.07 Å
O ×1; neighbours 1 Ti at 1.86 Å, 1 Fe at 1.91 Å, 2 Li at 1.99–2.03 Å
O ×1; neighbours 2 Fe at 1.86–1.91 Å, 2 Li at 1.90–1.96 Å
O ×1; neighbours 2 Fe at 1.86–1.90 Å, 2 Li at 1.98 Å
O ×1; neighbours 2 Fe at 1.86–1.90 Å, 2 Li at 1.96–2.00 Å
O ×1; neighbours 1 Ti at 1.86 Å, 1 Fe at 1.91 Å, 2 Li at 1.99–2.03 Å
O ×1; neighbours 2 Fe at 1.84–1.91 Å, 2 Li at 1.92–1.95 Å
O ×1; neighbours 1 Ti at 1.80 Å, 2 Li at 1.96–1.99 Å, 1 Fe at 2.06 Å
Volume 177.1 Å³ per formula unit, formation energy -807 kcal/mol

---

### LiMnPO4
Space group P2_13 (No. 198), 28 atoms in the conventional cell
Cell: a = 7.047 Å
Li ×4; neighbours 4 O at 1.78–1.93 Å
Mn ×4; neighbours 3 O at 2.05 Å
P ×4; neighbours 4 O at 1.48–1.55 Å
O ×12; neighbours 1 P at 1.55 Å, 1 Li at 1.93 Å, 1 Mn at 2.05 Å
O ×4; neighbours 1 P at 1.48 Å, 1 Li at 1.78 Å
Volume 87.5 Å³ per formula unit, formation energy -397 kcal/mol